# Relaxed crystal structure (calculated, ±0.05 eV/atom)

LiTl
Space group Pm-3m (No. 221), 2 atoms in the conventional cell
Cell: a = 3.374 Å
Li ×1 at 0.5000 0.5000 0.5000; neighbours 8 Tl at 2.92 Å
Tl ×1 at 0.0000 0.0000 0.0000; neighbours 8 Li at 2.92 Å, 6 Tl at 3.37 Å
Volume 38.4 Å³ per formula unit, formation energy -0.284 eV/atom

# Relaxed crystal structures (±0.05 eV per atom)

### AuN
Space group F-43m (No. 216), 8 atoms in the conventional cell
Cell: a = 4.900 Å
Au ×4 at 0.5000 0.5000 0.5000
N ×4 at 0.2500 0.2500 0.2500
Volume 29.4 Å³ per formula unit, formation energy 4.08 eV per formula unit
Same arrangement of atoms: AlAs, AlP, GaAs, MnAs

### Li3FeBO5
Space group Pna2_1 (No. 33), 40 atoms in the conventional cell
Cell: a = 4.644 Å, b = 16.277 Å, c = 4.684 Å
Li ×4 at 0.8039 0.3876 0.9849
Li ×4 at 0.1922 0.9922 0.4888
Li ×4 at 0.1747 0.2085 0.5046
Fe ×4 at 0.3187 0.8950 0.9864
B ×4 at 0.3234 0.2924 0.0048
O ×4 at 0.1269 0.2250 0.9090
O ×4 at 0.1780 0.6034 0.9091
O ×4 at 0.2250 0.9956 0.9184
O ×4 at 0.1824 0.8006 0.8179
O ×4 at 0.2389 0.3732 0.8813
Volume 88.5 Å³ per formula unit, formation energy -20.99 eV per formula unit

### Hg
Space group I4/mmm (No. 139), 2 atoms in the conventional cell
Cell: a = 3.557 Å, c = 3.740 Å
Hg ×2 at 0.0000 0.0000 0.0000
Volume 23.7 Å³ per formula unit, formation energy 0.02 eV per formula unit

### ZnSn2P2O10
Space group Fdd2 (No. 43), 120 atoms in the conventional cell
Cell: a = 12.102 Å, b = 16.883 Å, c = 7.172 Å
Zn ×8 at 0.2500 0.2500 0.7567
Sn ×16 at 0.1405 0.3609 0.1149
P ×16 at 0.9978 0.2097 0.2269
O ×16 at 0.0258 0.3405 0.8986
O ×16 at 0.9853 0.0785 0.7123
O ×16 at 0.8476 0.0215 0.4550
O ×16 at 0.9975 0.3443 0.5564
O ×16 at 0.8952 0.2419 0.7458
Volume 183.2 Å³ per formula unit, formation energy -32.64 eV per formula unit